## Relaxed crystal structures (calculated, from a machine-learned potential, ±1.2 kcal/mol per atom)

### MgCoFe2O7
Space group P2_1 (No. 4), 88 atoms in the conventional cell
Cell: a = 6.729 Å, b = 13.736 Å, c = 9.965 Å, β = 107.86 °
Mg ×2 at 0.4326 0.4970 0.5078; neighbours 6 O at 2.01–2.43 Å
Mg ×2 at 0.3526 0.9026 0.7147; neighbours 7 O at 2.04–2.37 Å
Mg ×2 at 0.1349 0.0956 0.7847; neighbours 7 O at 2.04–2.26 Å
Mg ×2 at 0.9512 0.9741 0.0396; neighbours 6 O at 2.03–2.26 Å
Fe ×2 at 0.9147 0.8414 0.7466; neighbours 6 O at 1.72–2.15 Å
Fe ×2 at 0.0154 0.0309 0.4174; neighbours 5 O at 1.79–1.87 Å
Fe ×2 at 0.5271 0.4679 0.9091; neighbours 5 O at 1.79–1.85 Å
Fe ×2 at 0.1030 0.7140 0.5221; neighbours 5 O at 1.75–2.00 Å
Fe ×2 at 0.4051 0.2864 0.9807; neighbours 5 O at 1.77–2.00 Å
Fe ×2 at 0.2691 0.1243 0.1557; neighbours 5 O at 1.75–1.93 Å
Fe ×2 at 0.2191 0.8865 0.3255; neighbours 5 O at 1.75–1.92 Å
Fe ×2 at 0.4439 0.6505 0.2656; neighbours 5 O at 1.70–2.21 Å
Co ×2 at 0.2514 0.6648 0.8690; neighbours 6 O at 1.82–1.90 Å
Co ×2 at 0.2462 0.3289 0.6409; neighbours 6 O at 1.79–1.92 Å
Co ×2 at 0.0774 0.7408 0.0609; neighbours 6 O at 1.81–2.07 Å
Co ×2 at 0.4246 0.2640 0.4422; neighbours 6 O at 1.81–2.01 Å
O ×2 at 0.0394 0.9479 0.7294; neighbours 1 Fe at 1.72 Å, 2 Mg at 2.15–2.25 Å
O ×2 at 0.4486 0.0456 0.7708; neighbours 1 Fe at 1.70 Å, 2 Mg at 2.09–2.26 Å
O ×2 at 0.6411 0.8844 0.6582; neighbours 1 Fe at 1.88 Å, 1 Co at 1.91 Å, 2 Mg at 2.19 Å
O ×2 at 0.8357 0.1488 0.7929; neighbours 1 Fe at 1.79 Å, 1 Co at 1.88 Å, 1 Mg at 2.17 Å
O ×2 at 0.9048 0.8450 0.9244; neighbours 1 Fe at 1.79 Å, 1 Co at 2.07 Å, 1 Mg at 2.08 Å
O ×2 at 0.5337 0.1416 0.5493; neighbours 1 Fe at 1.81 Å, 1 Co at 2.01 Å, 1 Mg at 2.10 Å
O ×2 at 0.9708 0.2961 0.6353; neighbours 2 Fe at 1.87–1.91 Å, 1 Co at 1.89 Å
O ×2 at 0.5121 0.7053 0.8642; neighbours 2 Fe at 1.85–1.90 Å, 1 Co at 1.85 Å
O ×2 at 0.8208 0.3565 0.8520; neighbours 1 Fe at 1.75 Å, 1 Co at 1.84 Å, 1 Mg at 2.26 Å
O ×2 at 0.7531 0.7045 0.7133; neighbours 2 Fe at 1.75–2.15 Å, 1 Co at 1.83 Å
O ×2 at 0.5131 0.3356 0.6089; neighbours 1 Fe at 1.85 Å, 2 Co at 1.86–1.92 Å, 1 Mg at 2.43 Å
O ×2 at 0.1909 0.4487 0.5676; neighbours 1 Co at 1.79 Å, 1 Fe at 1.83 Å, 1 Mg at 2.01 Å
O ×2 at 0.9796 0.1374 0.0692; neighbours 2 Co at 1.88 Å, 1 Fe at 1.88 Å, 1 Mg at 2.26 Å
O ×2 at 0.7336 0.4635 0.5064; neighbours 2 Fe at 1.87–1.92 Å, 2 Mg at 2.08–2.26 Å
O ×2 at 0.7701 0.5334 0.9973; neighbours 2 Fe at 1.84–1.93 Å, 2 Mg at 2.18–2.24 Å
O ×2 at 0.9582 0.4901 0.7474; neighbours 2 Fe at 1.79–1.86 Å, 1 Mg at 2.03 Å
O ×2 at 0.5551 0.5203 0.7459; neighbours 2 Fe at 1.84–1.92 Å, 1 Mg at 2.28 Å
O ×2 at 0.4536 0.8947 0.9330; neighbours 2 Fe at 1.83 Å, 1 Mg at 2.07 Å
O ×2 at 0.0167 0.1018 0.5700; neighbours 2 Fe at 1.80–1.85 Å, 1 Mg at 2.04 Å
O ×2 at 0.3532 0.7177 0.0538; neighbours 2 Co at 1.90 Å, 2 Fe at 2.00–2.21 Å
O ×2 at 0.1524 0.2799 0.4599; neighbours 2 Co at 1.84–1.91 Å, 2 Fe at 2.00–2.14 Å
O ×2 at 0.6840 0.7078 0.2868; neighbours 1 Fe at 1.75 Å, 1 Co at 1.82 Å, 1 Mg at 2.21 Å
O ×2 at 0.8412 0.2839 0.2053; neighbours 1 Fe at 1.75 Å, 1 Co at 1.82 Å, 1 Mg at 2.37 Å
O ×2 at 0.8259 0.7175 0.0862; neighbours 1 Fe at 1.77 Å, 1 Co at 1.81 Å, 1 Mg at 2.08 Å
O ×2 at 0.6658 0.2784 0.4005; neighbours 1 Fe at 1.75 Å, 1 Co at 1.81 Å, 1 Mg at 2.04 Å
O ×2 at 0.6651 0.8720 0.1719; neighbours 2 Fe at 1.85–1.87 Å, 1 Co at 1.87 Å
O ×2 at 0.8415 0.1287 0.3241; neighbours 2 Fe at 1.84–1.87 Å, 1 Co at 1.90 Å
O ×2 at 0.6721 0.0432 0.0603; neighbours 1 Fe at 1.79 Å, 1 Co at 1.83 Å, 1 Mg at 2.17 Å
Volume 109.6 Å³ per formula unit, formation energy -355 kcal/mol

---

### SrAg2Ge2
Space group I4/mmm (No. 139), 10 atoms in the conventional cell
Cell: a = 4.417 Å, c = 10.740 Å
Sr ×2 at 0.5000 0.5000 0.5000; neighbours 8 Ge at 3.35 Å, 8 Ag at 3.48 Å, 4 Sr at 4.42 Å
Ag ×4 at 0.5000 0.0000 0.7500; neighbours 4 Ge at 2.65 Å, 4 Ag at 3.12 Å, 4 Sr at 3.48 Å
Ge ×4 at 0.0000 0.0000 0.6140; neighbours 1 Ge at 2.45 Å, 4 Ag at 2.65 Å, 4 Sr at 3.35 Å
Volume 104.8 Å³ per formula unit, formation energy -38 kcal/mol
Same arrangement of atoms: HoCu2Si2, YCu2Ge2, BaMg2In2, NpPd2Si2

---

### RbK2EuV2O8
Space group P-3m1 (No. 164), 14 atoms in the conventional cell
Cell: a = 5.969 Å, c = 7.631 Å
K ×2 at 0.3333 0.6667 0.6853; neighbours 10 O at 2.58–3.23 Å
Rb ×1 at 0.0000 0.0000 0.0000; neighbours 12 O at 3.04–3.45 Å
Eu ×1 at 0.0000 0.0000 0.5000; neighbours 6 O at 2.28 Å
V ×2 at 0.3333 0.6667 0.2392; neighbours 4 O at 1.65–1.74 Å
O ×2 at 0.3333 0.6667 0.0231; neighbours 1 V at 1.65 Å, 1 K at 2.58 Å, 3 Rb at 3.45 Å
O ×6 at 0.1762 0.8238 0.3197; neighbours 1 V at 1.74 Å, 1 Eu at 2.28 Å, 3 K at 2.99–3.23 Å, 1 Rb at 3.04 Å
Volume 235.4 Å³ per formula unit, formation energy -855 kcal/mol
Same arrangement of atoms: RbK2LuV2O8, RbK2YV2O8, RbK2ScV2O8, RbK2LaV2O8

---

### CsLuP2O7
Space group P2_1/c (No. 14), 44 atoms in the conventional cell
Cell: a = 7.829 Å, b = 10.711 Å, c = 8.680 Å, β = 104.48 °
Cs ×4 at 0.6964 0.6903 0.5525; neighbours 11 O at 3.04–4.03 Å
Lu ×4 at 0.2640 0.9008 0.2449; neighbours 6 O at 2.16–2.21 Å
P ×4 at 0.3677 0.9045 0.6761; neighbours 4 O at 1.50–1.61 Å
P ×4 at 0.9281 0.3691 0.6840; neighbours 4 O at 1.51–1.61 Å
O ×4 at 0.1738 0.8954 0.9847; neighbours 1 P at 1.51 Å, 1 Lu at 2.19 Å, 2 Cs at 3.36–4.03 Å
O ×4 at 0.1096 0.0724 0.2273; neighbours 1 P at 1.51 Å, 1 Lu at 2.18 Å, 2 Cs at 3.31–3.41 Å
O ×4 at 0.5048 0.0007 0.2282; neighbours 1 P at 1.52 Å, 1 Lu at 2.20 Å, 2 Cs at 3.15–3.26 Å
O ×4 at 0.3499 0.9143 0.5004; neighbours 1 P at 1.50 Å, 1 Lu at 2.16 Å, 1 Cs at 3.56 Å
O ×4 at 0.0610 0.7679 0.2722; neighbours 1 P at 1.51 Å, 1 Lu at 2.19 Å, 1 Cs at 3.04 Å
O ×4 at 0.4145 0.7266 0.2395; neighbours 1 P at 1.52 Å, 1 Lu at 2.21 Å, 2 Cs at 3.07–3.18 Å
O ×4 at 0.1775 0.9391 0.7033; neighbours 2 P at 1.61 Å, 1 Cs at 3.42 Å
Volume 176.2 Å³ per formula unit, formation energy -771 kcal/mol

---

### LiScZn2
Space group Pm (No. 6), 4 atoms in the conventional cell
Cell: a = 4.668 Å, b = 3.211 Å, c = 4.688 Å, β = 90.18 °
Li ×1 at 0.8666 0.0000 0.1395; neighbours 8 Zn at 2.79–2.90 Å, 4 Sc at 3.14–3.49 Å
Sc ×1 at 0.3854 0.0000 0.6064; neighbours 8 Zn at 2.82–2.87 Å, 4 Li at 3.14–3.49 Å, 2 Sc at 3.21 Å
Zn ×1 at 0.3588 0.5000 0.0997; neighbours 4 Li at 2.81–2.87 Å, 4 Sc at 2.82–2.87 Å, 1 Zn at 3.02 Å
Zn ×1 at 0.8892 0.5000 0.6545; neighbours 4 Li at 2.79–2.90 Å, 4 Sc at 2.83–2.86 Å, 1 Zn at 3.02 Å
Volume 70.3 Å³ per formula unit, formation energy -17 kcal/mol

---

### Fe5O7F3
Space group P-1 (No. 2), 30 atoms in the conventional cell
Cell: a = 4.565 Å, b = 4.567 Å, c = 14.746 Å, α = 90.10 °, β = 90.30 °, γ = 91.13 °
Fe ×2 at 0.9968 0.0055 0.3009; neighbours 4 O at 1.89–1.97 Å, 2 F at 1.99–2.02 Å
Fe ×2 at 0.9840 0.9587 0.0947; neighbours 4 O at 1.89–1.98 Å, 2 F at 2.03–2.13 Å
Fe ×1 at 0.0000 0.0000 0.5000; neighbours 4 O at 1.87–2.00 Å, 2 F at 1.97 Å
Fe ×2 at 0.4746 0.5374 0.2080; neighbours 4 O at 1.88–1.98 Å, 2 F at 2.06–2.11 Å
Fe ×1 at 0.5000 0.5000 0.0000; neighbours 4 O at 1.85–1.92 Å, 2 F at 2.07 Å
Fe ×2 at 0.4753 0.5274 0.5980; neighbours 5 O at 1.85–1.89 Å, 1 F at 2.10 Å
O ×2 at 0.7940 0.2062 0.0018; neighbours 3 Fe at 1.91–1.98 Å
O ×2 at 0.8274 0.1887 0.7975; neighbours 3 Fe at 1.88–1.93 Å
O ×2 at 0.8144 0.1856 0.4028; neighbours 3 Fe at 1.87–1.91 Å
O ×2 at 0.3081 0.3033 0.3085; neighbours 3 Fe at 1.85–1.98 Å
O ×2 at 0.3279 0.3180 0.9002; neighbours 3 Fe at 1.85–1.95 Å
O ×2 at 0.3044 0.3082 0.6905; neighbours 3 Fe at 1.86–1.97 Å
O ×2 at 0.3124 0.3122 0.4999; neighbours 3 Fe at 1.88–2.00 Å
F ×2 at 0.7806 0.1994 0.2004; neighbours 3 Fe at 1.99–2.13 Å
F ×2 at 0.7963 0.2044 0.5980; neighbours 3 Fe at 1.97–2.10 Å
F ×2 at 0.2803 0.2956 0.1054; neighbours 3 Fe at 2.03–2.07 Å
Volume 153.7 Å³ per formula unit, formation energy -598 kcal/mol

---

### NaSrBiWO6
Space group F-43m (No. 216), 40 atoms in the conventional cell
Cell: a = 8.362 Å
Na ×4 at 0.5000 0.5000 0.5000; neighbours 12 O at 2.96 Å
Sr ×4 at 0.0000 0.0000 0.0000; neighbours 12 O at 2.96 Å
Bi ×4 at 0.2500 0.2500 0.7500; neighbours 6 O at 2.27 Å
W ×4 at 0.2500 0.7500 0.7500; neighbours 6 O at 1.91 Å
O ×24 at 0.0219 0.7500 0.7500; neighbours 1 W at 1.91 Å, 1 Bi at 2.27 Å, 2 Sr at 2.96 Å, 2 Na at 2.96 Å
Volume 146.2 Å³ per formula unit, formation energy -484 kcal/mol
Same arrangement of atoms: BaCaYNbO6, NaSrHfNbO6, CaPrCrHfO6, NaPrZrVO6

---

### Na6Bi2C4AsO16
Space group P1 (No. 1), 58 atoms in the conventional cell
Cell: a = 10.022 Å, b = 10.126 Å, c = 10.176 Å, α = 117.20 °, β = 95.21 °, γ = 116.30 °
Na ×1 at 0.3332 0.6140 0.1774; neighbours 6 O at 2.24–2.52 Å
Na ×1 at 0.4372 0.4210 0.8870; neighbours 6 O at 2.36–2.49 Å
Na ×1 at 0.3595 0.9512 0.7980; neighbours 5 O at 2.19–2.97 Å
Na ×1 at 0.8359 0.1288 0.4771; neighbours 6 O at 2.23–2.99 Å
Na ×1 at 0.0050 0.5091 0.5550; neighbours 6 O at 2.31–2.90 Å
Na ×1 at 0.1769 0.1126 0.5582; neighbours 6 O at 2.25–3.02 Å
Na ×1 at 0.6918 0.9990 0.7412; neighbours 5 O at 2.25–2.38 Å
Na ×1 at 0.5367 0.4025 0.6018; neighbours 6 O at 2.26–2.90 Å
Na ×1 at 0.3969 0.6271 0.5452; neighbours 6 O at 2.26–2.81 Å
Na ×1 at 0.9233 0.4177 0.8568; neighbours 6 O at 2.21–2.98 Å
Na ×1 at 0.2732 0.9393 0.2544; neighbours 6 O at 2.33–2.58 Å
Na ×1 at 0.5427 0.8885 0.1176; neighbours 6 O at 2.26–2.83 Å
Bi ×1 at 0.8909 0.7890 0.5954; neighbours 2 O at 2.46–2.51 Å
Bi ×1 at 0.9453 0.2795 0.1353; neighbours 6 O at 2.22–2.49 Å
Bi ×1 at 0.3861 0.2590 0.1659; neighbours 7 O at 2.20–2.76 Å
Bi ×1 at 0.8433 0.7608 0.1271; neighbours 8 O at 2.26–2.76 Å
As ×1 at 0.5029 0.0230 0.5292; neighbours 4 O at 1.68 Å
As ×1 at 0.2450 0.5227 0.7599; neighbours 4 O at 1.68 Å
C ×1 at 0.1436 0.2167 0.3409; neighbours 3 O at 1.27–1.32 Å
C ×1 at 0.1042 0.2268 0.9158; neighbours 3 O at 1.24–1.32 Å
C ×1 at 0.0759 0.8332 0.9154; neighbours 3 O at 1.27–1.30 Å
C ×1 at 0.6960 0.7660 0.8876; neighbours 3 O at 1.24–1.32 Å
C ×1 at 0.0382 0.6246 0.2772; neighbours 3 O at 1.25–1.33 Å
C ×1 at 0.6344 0.7048 0.3076; neighbours 3 O at 1.26–1.31 Å
C ×1 at 0.6236 0.2352 0.2983; neighbours 3 O at 1.26–1.33 Å
C ×1 at 0.6657 0.3204 0.9903; neighbours 3 O at 1.27–1.30 Å
O ×1 at 0.5967 0.6565 0.1593; neighbours 1 C at 1.31 Å, 1 Bi at 2.34 Å, 3 Na at 2.39–2.83 Å
O ×1 at 0.5196 0.2711 0.9629; neighbours 1 C at 1.27 Å, 2 Na at 2.38–2.41 Å, 1 Bi at 2.58 Å
O ×1 at 0.1523 0.3532 0.3571; neighbours 1 C at 1.28 Å, 2 Na at 2.37–2.90 Å, 1 Bi at 2.49 Å
O ×1 at 0.1775 0.3021 0.0686; neighbours 1 C at 1.32 Å, 1 Na at 2.40 Å, 2 Bi at 2.43–2.52 Å
O ×1 at 0.0281 0.1015 0.3481; neighbours 1 C at 1.27 Å, 2 Na at 2.42–2.47 Å, 1 Bi at 2.62 Å
O ×1 at 0.6990 0.1684 0.6415; neighbours 1 As at 1.68 Å, 3 Na at 2.27–2.34 Å
O ×1 at 0.1971 0.9821 0.9490; neighbours 1 C at 1.30 Å, 1 Bi at 2.28 Å, 1 Na at 2.36 Å
O ×1 at 0.4330 0.8822 0.5873; neighbours 1 As at 1.68 Å, 3 Na at 2.24–2.33 Å
O ×1 at 0.4055 0.1258 0.5484; neighbours 1 As at 1.68 Å, 3 Na at 2.25–2.48 Å
O ×1 at 0.9574 0.1862 0.8805; neighbours 1 C at 1.30 Å, 2 Na at 2.25–2.62 Å, 1 Bi at 2.36 Å
O ×1 at 0.1713 0.1993 0.8191; neighbours 1 C at 1.24 Å, 2 Na at 2.36–2.40 Å
O ×1 at 0.4785 0.9105 0.3353; neighbours 1 As at 1.69 Å, 4 Na at 2.24–2.99 Å
O ×1 at 0.7705 0.9076 0.0334; neighbours 1 C at 1.31 Å, 1 Bi at 2.41 Å, 1 Na at 2.47 Å
O ×1 at 0.9776 0.7167 0.7728; neighbours 1 C at 1.27 Å, 1 Na at 2.40 Å, 1 Bi at 2.46 Å
O ×1 at 0.6823 0.6253 0.8762; neighbours 1 C at 1.32 Å, 1 Bi at 2.26 Å, 2 Na at 2.37–2.47 Å
O ×1 at 0.9705 0.5394 0.3393; neighbours 1 C at 1.29 Å, 1 Na at 2.37 Å, 1 Bi at 2.37 Å
O ×1 at 0.6447 0.7634 0.7702; neighbours 1 C at 1.24 Å, 3 Na at 2.38–2.81 Å
O ×1 at 0.0647 0.7731 0.3173; neighbours 1 C at 1.25 Å, 2 Na at 2.39–2.73 Å, 1 Bi at 2.73 Å
O ×1 at 0.7796 0.8362 0.4020; neighbours 1 C at 1.29 Å, 1 Na at 2.46 Å, 2 Bi at 2.51–2.76 Å
O ×1 at 0.0755 0.5377 0.1596; neighbours 1 C at 1.33 Å, 1 Bi at 2.22 Å, 2 Na at 2.31–2.72 Å
O ×1 at 0.3251 0.6086 0.9542; neighbours 1 As at 1.68 Å, 3 Na at 2.24–2.49 Å
O ×1 at 0.6220 0.3739 0.3876; neighbours 1 C at 1.29 Å, 1 Na at 2.36 Å, 1 Bi at 2.50 Å
O ×1 at 0.7394 0.2194 0.3223; neighbours 1 C at 1.26 Å, 3 Na at 2.47–2.62 Å
O ×1 at 0.2815 0.6816 0.7274; neighbours 1 As at 1.68 Å, 3 Na at 2.19–2.42 Å
O ×1 at 0.3274 0.4123 0.6642; neighbours 1 As at 1.69 Å, 4 Na at 2.28–2.81 Å
O ×1 at 0.5324 0.6226 0.3508; neighbours 1 C at 1.26 Å, 2 Na at 2.48 Å, 1 Bi at 2.76 Å
O ×1 at 0.0449 0.3851 0.6851; neighbours 1 As at 1.68 Å, 3 Na at 2.21–2.31 Å
O ×1 at 0.7736 0.4708 0.0186; neighbours 1 C at 1.29 Å, 1 Bi at 2.33 Å, 1 Na at 2.37 Å
O ×1 at 0.4904 0.1039 0.1708; neighbours 1 C at 1.33 Å, 1 Bi at 2.25 Å, 2 Na at 2.30–2.58 Å
O ×1 at 0.7073 0.2148 0.9866; neighbours 1 C at 1.30 Å, 1 Bi at 2.34 Å, 2 Na at 2.38–2.97 Å
O ×1 at 0.2596 0.1916 0.3136; neighbours 1 C at 1.32 Å, 1 Bi at 2.20 Å, 3 Na at 2.41–3.02 Å
O ×1 at 0.0574 0.8049 0.0256; neighbours 1 C at 1.29 Å, 2 Na at 2.35–2.98 Å, 1 Bi at 2.42 Å
Volume 382.8 Å³ per formula unit, formation energy -1130 kcal/mol